Crystal structures (calculated, ±0.03 eV/atom)

CrO3
Space group Pnma (No. 62), 16 atoms in the conventional cell
Cell: a = 5.584 Å, b = 7.901 Å, c = 5.067 Å
Cr ×4; neighbours 4 O at 1.58–1.78 Å
O ×8; neighbours 1 Cr at 1.58 Å
O ×4; neighbours 2 Cr at 1.73–1.78 Å
Volume 55.9 Å³ per formula unit, formation energy -1.499 eV/atom

---

Cr2O5
Space group P2_1 (No. 4), 28 atoms in the conventional cell
Cell: a = 4.877 Å, b = 9.165 Å, c = 8.602 Å, β = 90.16 °
Cr ×2; neighbours 4 O at 1.64–1.66 Å
Cr ×2; neighbours 6 O at 1.65–2.10 Å
Cr ×2; neighbours 6 O at 1.92–1.95 Å
Cr ×2; neighbours 4 O at 1.63–1.70 Å
O ×2; neighbours 2 Cr at 1.64–2.03 Å
O ×2; neighbours 2 Cr at 1.65–1.94 Å
O ×2; neighbours 2 Cr at 1.64–2.06 Å
O ×2; neighbours 2 Cr at 1.68–1.92 Å
O ×2; neighbours 2 Cr at 1.66–1.94 Å
O ×2; neighbours 2 Cr at 1.70–1.87 Å
O ×2; neighbours 2 Cr at 1.65–1.95 Å
O ×2; neighbours 2 Cr at 1.66–1.93 Å
O ×2; neighbours 2 Cr at 1.63–2.10 Å
O ×2; neighbours 2 Cr at 1.65–1.95 Å
Volume 96.1 Å³ per formula unit, formation energy -1.686 eV/atom

---

Sr2CrOsO6
Space group Fm-3m (No. 225), 40 atoms in the conventional cell
Cell: a = 7.783 Å
Sr ×8; neighbours 12 O at 2.75 Å
Cr ×4; neighbours 6 O at 1.95 Å
Os ×4; neighbours 6 O at 1.94 Å
O ×24; neighbours 1 Os at 1.94 Å, 1 Cr at 1.95 Å, 4 Sr at 2.75 Å
Volume 117.9 Å³ per formula unit, formation energy -2.381 eV/atom

---

CrP3O9
Space group Cc (No. 9), 156 atoms in the conventional cell
Cell: a = 13.004 Å, b = 18.903 Å, c = 9.315 Å, β = 127.03 °
Cr ×4; neighbours 6 O at 1.96–1.98 Å
Cr ×4; neighbours 6 O at 1.95–1.97 Å
Cr ×4; neighbours 6 O at 1.93–1.98 Å
P ×4; neighbours 4 O at 1.49–1.59 Å
P ×4; neighbours 4 O at 1.48–1.58 Å
P ×4; neighbours 4 O at 1.48–1.57 Å
P ×4; neighbours 4 O at 1.48–1.58 Å
P ×4; neighbours 4 O at 1.48–1.59 Å
P ×4; neighbours 4 O at 1.48–1.58 Å
P ×4; neighbours 4 O at 1.48–1.59 Å
P ×4; neighbours 4 O at 1.48–1.59 Å
P ×4; neighbours 4 O at 1.48–1.58 Å
O ×4; neighbours 2 P at 1.59 Å
O ×4; neighbours 1 P at 1.48 Å, 1 Cr at 1.96 Å
O ×4; neighbours 1 P at 1.49 Å, 1 Cr at 1.97 Å
O ×4; neighbours 1 P at 1.48 Å, 1 Cr at 1.97 Å
O ×4; neighbours 1 P at 1.48 Å, 1 Cr at 1.96 Å
O ×4; neighbours 1 P at 1.48 Å, 1 Cr at 1.96 Å
O ×4; neighbours 2 P at 1.57 Å
O ×4; neighbours 1 P at 1.49 Å, 1 Cr at 1.96 Å
O ×4; neighbours 1 P at 1.48 Å, 1 Cr at 1.96 Å
O ×4; neighbours 2 P at 1.57 Å
O ×4; neighbours 1 P at 1.48 Å, 1 Cr at 1.96 Å
O ×4; neighbours 1 P at 1.48 Å, 1 Cr at 1.93 Å
O ×4; neighbours 2 P at 1.58 Å
O ×4; neighbours 1 P at 1.49 Å, 1 Cr at 1.97 Å
O ×4; neighbours 2 P at 1.59 Å
O ×4; neighbours 2 P at 1.57 Å
O ×4; neighbours 2 P at 1.58 Å
O ×4; neighbours 1 P at 1.48 Å, 1 Cr at 1.98 Å
O ×4; neighbours 1 P at 1.48 Å, 1 Cr at 1.97 Å
O ×4; neighbours 1 P at 1.48 Å, 1 Cr at 1.96 Å
O ×4; neighbours 1 P at 1.49 Å, 1 Cr at 1.96 Å
O ×4; neighbours 1 P at 1.49 Å, 1 Cr at 1.96 Å
O ×4; neighbours 1 P at 1.48 Å, 1 Cr at 1.96 Å
O ×4; neighbours 1 P at 1.48 Å, 1 Cr at 1.95 Å
O ×4; neighbours 2 P at 1.57 Å
O ×4; neighbours 2 P at 1.58 Å
O ×4; neighbours 1 P at 1.48 Å, 1 Cr at 1.98 Å
Volume 152.3 Å³ per formula unit, formation energy -2.451 eV/atom